## Mixtures of solids and their lowest-energy products at 0 K (calculated)

UO3 + 3 Li2O ⟶ Li6UO6   -244 ± 20 kJ/mol
DyF3 + SmF3: no products of lower energy found
EuSe + TiSe2: no products of lower energy found
3 GeF2 + 2 Sm ⟶ 3 Ge + 2 SmF3   -1506 ± 20 kJ/mol

---

AuF3 + La ⟶ Au + LaF3   -324 ± 2 kcal/mol
Bi2Te3 + CaTe: no products of lower energy found